Crystal structures (computed, ±0.05 eV per atom)

### Ho2H4CO7
Space group P2_1/c (No. 14), 56 atoms in the conventional cell
Cell: a = 6.236 Å, b = 5.998 Å, c = 15.323 Å, β = 96.83 °
Ho ×4; neighbours 8 O at 2.26–2.93 Å
Ho ×4; neighbours 8 O at 2.23–2.46 Å
H ×4; neighbours 1 O at 0.97 Å
H ×4; neighbours 1 O at 0.97 Å
H ×4; neighbours 1 O at 0.97 Å
H ×4; neighbours 1 O at 0.96 Å
C ×4; neighbours 3 O at 1.27–1.30 Å
O ×4; neighbours 1 C at 1.30 Å, 2 Ho at 2.26–2.35 Å
O ×4; neighbours 1 C at 1.29 Å, 1 Ho at 2.44 Å
O ×4; neighbours 1 H at 0.97 Å, 3 Ho at 2.30–2.46 Å
O ×4; neighbours 1 H at 0.97 Å, 3 Ho at 2.30–2.41 Å
O ×4; neighbours 1 H at 0.97 Å, 3 Ho at 2.23–2.93 Å
O ×4; neighbours 1 C at 1.27 Å, 1 Ho at 2.32 Å
O ×4; neighbours 1 H at 0.96 Å, 3 Ho at 2.32–2.46 Å
Volume 142.3 Å³ per formula unit, formation energy -32.20 eV per formula unit

### K5Nb3O3F14
Space group Pmn2_1 (No. 31), 100 atoms in the conventional cell
Cell: a = 19.732 Å, b = 7.739 Å, c = 11.405 Å
K ×2; neighbours 6 F at 2.67–2.80 Å, 1 O at 2.93 Å
K ×4; neighbours 7 F at 2.55–3.43 Å, 2 O at 2.65–2.88 Å
K ×4; neighbours 9 F at 2.62–3.16 Å
K ×4; neighbours 6 F at 2.53–3.26 Å, 2 O at 2.85–2.93 Å
K ×2; neighbours 6 F at 2.52–3.18 Å, 1 O at 2.77 Å
K ×4; neighbours 12 F at 2.63–3.37 Å
Nb ×4; neighbours 1 O at 1.72 Å, 5 F at 1.93–2.17 Å
Nb ×4; neighbours 1 O at 1.71 Å, 5 F at 1.94–2.23 Å
Nb ×2; neighbours 1 O at 1.72 Å, 5 F at 1.93–2.20 Å
Nb ×2; neighbours 1 O at 1.71 Å, 5 F at 1.93–2.24 Å
O ×4; neighbours 1 Nb at 1.72 Å, 2 K at 2.85–2.88 Å
O ×4; neighbours 1 Nb at 1.71 Å, 1 K at 2.65 Å
O ×2; neighbours 1 Nb at 1.72 Å, 3 K at 2.93 Å
O ×2; neighbours 1 Nb at 1.71 Å, 1 K at 2.77 Å
F ×4; neighbours 1 Nb at 1.95 Å, 3 K at 2.71–3.05 Å
F ×4; neighbours 1 Nb at 1.93 Å, 3 K at 2.84–3.26 Å
F ×4; neighbours 1 Nb at 1.95 Å, 3 K at 2.67–3.03 Å
F ×4; neighbours 1 Nb at 1.96 Å, 3 K at 2.67–2.88 Å
F ×4; neighbours 2 Nb at 2.17–2.23 Å, 3 K at 2.76–3.34 Å
F ×4; neighbours 1 Nb at 1.94 Å, 3 K at 2.63–3.43 Å
F ×4; neighbours 1 Nb at 1.94 Å, 3 K at 2.64–3.37 Å
F ×4; neighbours 1 Nb at 1.95 Å, 2 K at 2.64–2.67 Å
F ×4; neighbours 1 Nb at 1.95 Å, 3 K at 2.62–3.16 Å
F ×4; neighbours 1 Nb at 1.93 Å, 2 K at 2.62–2.80 Å
F ×4; neighbours 1 Nb at 1.96 Å, 3 K at 2.78–2.93 Å
F ×2; neighbours 2 Nb at 2.20–2.24 Å, 3 K at 3.09–3.14 Å
F ×4; neighbours 1 Nb at 1.93 Å, 3 K at 2.55–3.18 Å
F ×4; neighbours 1 Nb at 1.96 Å, 3 K at 2.64–2.85 Å
F ×2; neighbours 3 K at 2.52 Å
Volume 435.4 Å³ per formula unit, formation energy -79.40 eV per formula unit

### CsMg14Fe
Space group P-6m2 (No. 187), 16 atoms in the conventional cell
Cell: a = 6.474 Å, c = 10.675 Å
Cs ×1; neighbours 18 Mg at 3.24–4.53 Å
Mg ×3; neighbours 10 Mg at 3.02–3.35 Å, 2 Fe at 3.24 Å
Mg ×3; neighbours 10 Mg at 3.15–3.52 Å, 2 Cs at 3.24 Å
Mg ×6; neighbours 1 Fe at 2.99 Å, 10 Mg at 3.02–3.52 Å, 1 Cs at 3.53 Å
Mg ×2; neighbours 12 Mg at 3.20–3.32 Å, 3 Cs at 4.53 Å
Fe ×1; neighbours 12 Mg at 2.99–3.24 Å
Volume 387.5 Å³ per formula unit, formation energy 4.05 eV per formula unit

### Sm3Al
Space group Pm-3m (No. 221), 4 atoms in the conventional cell
Cell: a = 4.771 Å
Sm ×3; neighbours 14 Sm at 3.37–4.77 Å, 4 Al at 3.37 Å
Al ×1; neighbours 12 Sm at 3.37 Å
Volume 108.6 Å³ per formula unit, formation energy -0.93 eV per formula unit

### Y5Ni2Sb
Space group I4/mcm (No. 140), 32 atoms in the conventional cell
Cell: a = 7.700 Å, c = 12.986 Å
Y ×4; neighbours 4 Ni at 3.02 Å, 2 Sb at 3.25 Å, 8 Y at 3.43 Å
Y ×16; neighbours 3 Ni at 2.86–2.94 Å, 2 Sb at 3.25 Å, 11 Y at 3.39–4.11 Å
Ni ×8; neighbours 1 Ni at 2.85 Å, 8 Y at 2.86–3.02 Å
Sb ×4; neighbours 10 Y at 3.25 Å
Volume 192.5 Å³ per formula unit, formation energy -4.71 eV per formula unit

### KSmV4O12
Space group Cm (No. 8), 36 atoms in the conventional cell
Cell: a = 10.191 Å, b = 6.521 Å, c = 7.625 Å, β = 91.69 °
K ×2; neighbours 10 O at 2.56–3.42 Å
Sm ×2; neighbours 8 O at 2.37–2.46 Å
V ×4; neighbours 5 O at 1.65–2.24 Å
V ×4; neighbours 5 O at 1.65–2.36 Å
O ×4; neighbours 1 V at 1.65 Å, 1 Sm at 2.46 Å, 1 K at 2.95 Å
O ×4; neighbours 1 V at 1.66 Å, 1 Sm at 2.39 Å, 1 K at 3.10 Å
O ×2; neighbours 2 V at 1.86 Å, 1 Sm at 2.44 Å
O ×2; neighbours 2 V at 1.79 Å, 1 K at 2.56 Å
O ×2; neighbours 2 V at 1.80 Å, 1 K at 2.61 Å
O ×2; neighbours 2 V at 1.88 Å, 1 Sm at 2.37 Å
O ×4; neighbours 2 V at 1.65–2.24 Å, 2 K at 2.64–3.42 Å
O ×4; neighbours 2 V at 1.68–2.36 Å, 1 Sm at 2.41 Å
Volume 253.3 Å³ per formula unit, formation energy -46.18 eV per formula unit

### MoWSeS3
Space group P3m1 (No. 156), 12 atoms in the conventional cell
Cell: a = 3.180 Å, c = 33.349 Å
Mo ×1; neighbours 6 S at 2.40 Å
Mo ×1; neighbours 6 S at 2.40 Å
W ×1; neighbours 6 S at 2.41 Å
W ×1; neighbours 6 Se at 2.51 Å
Se ×1; neighbours 3 W at 2.51 Å
Se ×1; neighbours 3 W at 2.51 Å
S ×1; neighbours 3 Mo at 2.40 Å
S ×1; neighbours 3 W at 2.41 Å
S ×1; neighbours 3 Mo at 2.40 Å
S ×1; neighbours 3 W at 2.41 Å
S ×1; neighbours 3 Mo at 2.40 Å
S ×1; neighbours 3 Mo at 2.40 Å
Volume 146.0 Å³ per formula unit, formation energy -5.01 eV per formula unit

### Rb2LiYI6
Space group Fm-3m (No. 225), 40 atoms in the conventional cell
Cell: a = 11.737 Å
Rb ×8; neighbours 12 I at 4.15 Å
Li ×4; neighbours 6 I at 2.90 Å
Y ×4; neighbours 6 I at 2.97 Å
I ×24; neighbours 1 Li at 2.90 Å, 1 Y at 2.97 Å, 4 Rb at 4.15 Å
Volume 404.2 Å³ per formula unit, formation energy -16.09 eV per formula unit


Crystal structure (±0.05 eV/atom)

VPt
Space group P4/mmm (No. 123), 2 atoms in the conventional cell
Cell: a = 2.684 Å, c = 3.878 Å
V ×1 at 0.5000 0.5000 0.5000; neighbours 8 V at 2.68–3.80 Å, 8 Pt at 2.71 Å
Pt ×1 at 0.0000 0.0000 0.0000; neighbours 4 Pt at 2.68 Å, 8 V at 2.71 Å
Volume 27.9 Å³ per formula unit, formation energy -0.613 eV/atom